Crystal structures (computed, ±0.05 eV per atom)

La2Al3Ge
Space group P-6m2 (No. 187), 6 atoms in the conventional cell
Cell: a = 4.355 Å, c = 8.780 Å
La ×2; neighbours 9 Al at 3.33 Å, 3 Ge at 3.33 Å, 8 La at 4.36–4.41 Å
Al ×1; neighbours 3 Al at 2.51 Å, 6 La at 3.34 Å
Al ×1; neighbours 3 Ge at 2.51 Å, 6 La at 3.33 Å
Al ×1; neighbours 3 Al at 2.51 Å, 6 La at 3.34 Å
Ge ×1; neighbours 3 Al at 2.51 Å, 6 La at 3.33 Å
Volume 144.2 Å³ per formula unit, formation energy -3.99 eV per formula unit
Same arrangement of atoms: La2FeSi3, Eu2AuSi3, Eu2PtAs3

---

MgNiCr2Fe3P6O24
Space group R3 (No. 146), 111 atoms in the conventional cell
Cell: a = 8.528 Å, c = 20.426 Å
Mg ×3; neighbours 6 O at 2.01–2.08 Å
Cr ×3; neighbours 6 O at 2.01–2.04 Å
Cr ×3; neighbours 6 O at 2.02–2.06 Å
Fe ×3; neighbours 6 O at 2.01 Å, 1 Fe at 2.37 Å
Fe ×3; neighbours 6 O at 1.99–2.06 Å, 1 Fe at 2.37 Å
Fe ×3; neighbours 6 O at 1.88–2.14 Å
Ni ×3; neighbours 6 O at 1.96–2.12 Å
P ×9; neighbours 4 O at 1.48–1.59 Å
P ×9; neighbours 4 O at 1.52–1.55 Å
O ×9; neighbours 1 P at 1.55 Å, 2 Fe at 2.01–2.06 Å
O ×9; neighbours 1 P at 1.56 Å, 1 Mg at 2.01 Å, 1 Cr at 2.04 Å
O ×9; neighbours 1 P at 1.48 Å, 1 Ni at 1.96 Å
O ×9; neighbours 1 P at 1.59 Å, 1 Fe at 1.99 Å, 1 Cr at 2.06 Å
O ×9; neighbours 1 P at 1.53 Å, 1 Fe at 2.03 Å, 1 Mg at 2.08 Å
O ×9; neighbours 1 P at 1.52 Å, 1 Cr at 2.01 Å, 1 Ni at 2.12 Å
O ×9; neighbours 1 P at 1.54 Å, 1 Cr at 2.02 Å, 1 Fe at 2.14 Å
O ×9; neighbours 1 P at 1.52 Å, 1 Fe at 1.88 Å
Volume 428.8 Å³ per formula unit, formation energy -83.12 eV per formula unit
Same arrangement of atoms: MgCo2Fe3SbP6O24

---

MgPm2Ru
Space group Fm-3m (No. 225), 16 atoms in the conventional cell
Cell: a = 7.183 Å
Pm ×8; neighbours 4 Ru at 3.11 Å, 4 Mg at 3.11 Å, 6 Pm at 3.59 Å
Mg ×4; neighbours 8 Pm at 3.11 Å
Ru ×4; neighbours 8 Pm at 3.11 Å
Volume 92.6 Å³ per formula unit, formation energy -0.42 eV per formula unit
Same arrangement of atoms: Tm2PdZn, Yb2AuBi, Ho2CdHg, Tm2ZnTl

---

La3As2BrO7
Space group P4_2/mnm (No. 136), 52 atoms in the conventional cell
Cell: a = 13.029 Å, c = 5.554 Å
La ×4; neighbours 6 O at 2.40–2.46 Å, 2 Br at 3.48 Å
La ×8; neighbours 9 O at 2.35–3.40 Å, 1 Br at 3.09 Å
As ×8; neighbours 3 O at 1.75–1.79 Å
Br ×4; neighbours 4 La at 3.09–3.48 Å
O ×4; neighbours 4 La at 2.35 Å
O ×8; neighbours 1 As at 1.75 Å, 4 La at 2.40–3.40 Å
O ×16; neighbours 1 As at 1.79 Å, 3 La at 2.46–2.67 Å
Volume 235.7 Å³ per formula unit, formation energy -37.65 eV per formula unit

---

Ca14Zn4Al12O35
Space group F23 (No. 196), 260 atoms in the conventional cell
Cell: a = 14.821 Å
Ca ×24; neighbours 7 O at 2.27–2.63 Å
Ca ×16; neighbours 6 O at 2.29–2.39 Å
Ca ×16; neighbours 6 O at 2.32–2.38 Å
Al ×4; neighbours 6 O at 1.93 Å
Al ×16; neighbours 4 O at 1.77–1.80 Å
Al ×24; neighbours 4 O at 1.76–1.80 Å
Al ×4; neighbours 4 O at 1.76 Å
Zn ×16; neighbours 4 O at 2.00–2.06 Å
O ×24; neighbours 1 Al at 1.93 Å, 5 Ca at 2.27–2.39 Å
O ×16; neighbours 2 Al at 1.76–1.80 Å, 3 Ca at 2.63 Å
O ×48; neighbours 1 Al at 1.76 Å, 1 Zn at 2.06 Å, 2 Ca at 2.29–2.42 Å
O ×48; neighbours 2 Al at 1.77–1.80 Å, 2 Ca at 2.32–2.54 Å
O ×4; neighbours 4 Zn at 2.00 Å
Volume 813.9 Å³ per formula unit, formation energy -205.82 eV per formula unit

---

CH2N2
Space group Pbca (No. 61), 40 atoms in the conventional cell
Cell: a = 6.522 Å, b = 9.210 Å, c = 6.668 Å
H ×8; neighbours 1 N at 1.02 Å
H ×8; neighbours 1 N at 1.01 Å
C ×8; neighbours 2 N at 1.17–1.31 Å
N ×8; neighbours 2 H at 1.01 Å, 1 C at 1.31 Å
N ×8; neighbours 1 C at 1.17 Å
Volume 50.1 Å³ per formula unit, formation energy 0.30 eV per formula unit


Crystal structures (±0.7 kcal/mol per atom)

### NbCu3Te4
Space group P-43m (No. 215), 8 atoms in the conventional cell
Cell: a = 5.896 Å
Nb ×1; neighbours 4 Te at 2.65 Å, 6 Cu at 2.95 Å
Cu ×3; neighbours 4 Te at 2.59 Å, 2 Nb at 2.95 Å
Te ×4; neighbours 3 Cu at 2.59 Å, 1 Nb at 2.65 Å
Volume 204.9 Å³ per formula unit, formation energy -68 kcal/mol

### MgFe8O14F2
Space group P1 (No. 1), 25 atoms in the conventional cell
Cell: a = 5.043 Å, b = 5.060 Å, c = 11.319 Å, α = 89.30 °, β = 89.44 °, γ = 77.75 °
Mg ×1; neighbours 4 O at 1.87–1.95 Å
Fe ×1; neighbours 4 O at 1.83–2.02 Å, 1 F at 2.02 Å
Fe ×1; neighbours 5 O at 1.85–2.09 Å
Fe ×1; neighbours 5 O at 1.84–1.96 Å
Fe ×1; neighbours 4 O at 1.86–1.94 Å, 1 F at 2.09 Å
Fe ×1; neighbours 6 O at 1.81–2.01 Å
Fe ×1; neighbours 5 O at 1.93–2.01 Å, 1 F at 2.02 Å
Fe ×1; neighbours 5 O at 1.70–1.99 Å, 1 F at 2.08 Å
Fe ×1; neighbours 5 O at 1.89–2.16 Å, 1 F at 1.93 Å
O ×1; neighbours 1 Mg at 1.95 Å, 3 Fe at 2.00–2.05 Å
O ×1; neighbours 3 Fe at 1.84–2.01 Å
O ×1; neighbours 3 Fe at 1.87–1.92 Å
O ×1; neighbours 3 Fe at 1.85–1.98 Å
O ×1; neighbours 2 Fe at 1.87 Å, 1 Mg at 1.88 Å
O ×1; neighbours 2 Fe at 1.83–1.89 Å, 1 Mg at 1.87 Å
O ×1; neighbours 3 Fe at 1.93–1.96 Å
O ×1; neighbours 3 Fe at 1.86–1.97 Å
O ×1; neighbours 3 Fe at 1.83–1.99 Å
O ×1; neighbours 3 Fe at 1.81–2.16 Å
O ×1; neighbours 2 Fe at 1.70–2.00 Å
O ×1; neighbours 1 Mg at 1.95 Å, 3 Fe at 2.01–2.09 Å
O ×1; neighbours 3 Fe at 1.86–1.98 Å
O ×1; neighbours 3 Fe at 1.86–1.98 Å
F ×1; neighbours 2 Fe at 1.93–2.02 Å
F ×1; neighbours 3 Fe at 2.02–2.09 Å
Volume 282.2 Å³ per formula unit, formation energy -905 kcal/mol

### MgZn2Sb4O12
Space group P1 (No. 1), 19 atoms in the conventional cell
Cell: a = 5.194 Å, b = 5.466 Å, c = 7.688 Å, α = 95.01 °, β = 90.02 °, γ = 90.39 °
Mg ×1; neighbours 6 O at 2.06–2.27 Å
Zn ×1; neighbours 5 O at 1.97–2.24 Å
Zn ×1; neighbours 5 O at 1.98–2.34 Å
Sb ×1; neighbours 3 O at 2.01–2.04 Å
Sb ×1; neighbours 6 O at 1.89–2.25 Å
Sb ×1; neighbours 6 O at 1.96–2.05 Å
Sb ×1; neighbours 6 O at 1.92–2.06 Å
O ×1; neighbours 1 Zn at 2.02 Å, 2 Sb at 2.04 Å
O ×1; neighbours 2 Sb at 1.99–2.02 Å, 1 Zn at 2.32 Å
O ×1; neighbours 2 Sb at 1.96–2.04 Å, 1 Zn at 2.15 Å
O ×1; neighbours 2 Sb at 1.99–2.01 Å, 1 Mg at 2.06 Å
O ×1; neighbours 2 Sb at 2.02–2.06 Å, 1 Mg at 2.27 Å
O ×1; neighbours 2 Sb at 1.96–2.00 Å, 1 Zn at 2.24 Å
O ×1; neighbours 1 Sb at 1.91 Å, 1 Zn at 1.98 Å, 1 Mg at 2.13 Å
O ×1; neighbours 1 Sb at 1.89 Å, 1 Zn at 1.97 Å, 1 Mg at 2.16 Å
O ×1; neighbours 1 Zn at 2.04 Å, 2 Sb at 2.04–2.06 Å
O ×1; neighbours 1 Sb at 1.92 Å, 1 Zn at 1.99 Å, 1 Mg at 2.13 Å
O ×1; neighbours 2 Sb at 1.93–2.02 Å, 1 Zn at 2.04 Å
O ×1; neighbours 2 Sb at 1.99–2.25 Å, 1 Mg at 2.10 Å, 1 Zn at 2.34 Å
Volume 217.4 Å³ per formula unit, formation energy -744 kcal/mol

### K6Na2PtW6O36
Space group P-1 (No. 2), 51 atoms in the conventional cell
Cell: a = 9.112 Å, b = 9.236 Å, c = 9.391 Å, α = 75.82 °, β = 87.01 °, γ = 84.57 °
K ×2; neighbours 9 O at 2.70–3.51 Å
K ×2; neighbours 9 O at 2.64–3.32 Å
K ×2; neighbours 8 O at 2.66–2.97 Å
Na ×2; neighbours 6 O at 2.26–3.00 Å
Pt ×1; neighbours 6 O at 2.01 Å
W ×2; neighbours 6 O at 1.75–2.18 Å
W ×2; neighbours 6 O at 1.78–2.15 Å
W ×2; neighbours 6 O at 1.75–2.19 Å
O ×2; neighbours 2 W at 1.87–2.00 Å
O ×2; neighbours 2 W at 1.92–1.97 Å, 1 K at 2.74 Å
O ×2; neighbours 2 W at 1.93–2.02 Å, 1 Na at 2.63 Å, 1 K at 2.69 Å
O ×2; neighbours 1 Pt at 2.01 Å, 2 W at 2.15 Å, 1 K at 2.74 Å
O ×2; neighbours 1 Pt at 2.01 Å, 2 W at 2.10–2.19 Å, 1 K at 2.69 Å
O ×2; neighbours 1 Pt at 2.01 Å, 2 W at 2.09–2.18 Å, 1 K at 2.80 Å
O ×2; neighbours 1 W at 1.76 Å, 2 K at 2.71 Å
O ×2; neighbours 1 W at 1.78 Å, 2 Na at 2.27–3.00 Å, 2 K at 2.73–2.83 Å
O ×2; neighbours 1 W at 1.79 Å, 1 Na at 2.31 Å, 2 K at 2.69–2.72 Å
O ×2; neighbours 1 W at 1.75 Å, 2 K at 2.66–2.72 Å
O ×2; neighbours 1 W at 1.78 Å, 1 Na at 2.26 Å, 2 K at 2.70–2.96 Å
O ×2; neighbours 1 W at 1.75 Å, 2 K at 2.64–2.98 Å
O ×2; neighbours 2 O at 1.41–1.44 Å, 1 K at 2.85 Å
O ×2; neighbours 2 O at 1.42 Å, 1 K at 3.05 Å
O ×2; neighbours 2 O at 1.42 Å, 3 K at 2.97–3.51 Å
O ×2; neighbours 2 O at 1.42 Å, 2 K at 2.82–3.26 Å
O ×2; neighbours 2 O at 1.43 Å, 2 K at 2.85–3.17 Å
O ×2; neighbours 2 O at 1.41 Å, 1 Na at 2.44 Å
Volume 762.5 Å³ per formula unit, formation energy -1780 kcal/mol